## Crystal structures of LiFe8O12F4 (computed, machine-learned potential, ±4 kcal/mol)

1) C2/m, 261.6 Å³ per formula unit, relative energy 11.0 kcal/mol
   Li: 2 F at 1.78 Å, 4 O at 2.12 Å
   Fe: 4 to 5 O at 1.80–1.98 Å, 0 to 2 F at 1.95–2.36 Å
   O: 2 to 3 Fe at 1.80–1.98 Å, 0 to 1 Li at 2.12 Å
   F: 0 to 1 Li at 1.78 Å, 3 Fe at 1.95–2.36 Å
2) C2/m, 255.9 Å³ per formula unit, relative energy 0.0 kcal/mol
   Li: 6 O at 1.87–2.14 Å
   Fe: 4 to 5 O at 1.82–1.99 Å, 0 to 2 F at 2.03–2.09 Å
   O: 2 to 3 Fe at 1.82–1.99 Å, 0 to 1 Li at 1.87–2.14 Å
   F: 3 Fe at 2.03–2.09 Å
3) P-1, 261.7 Å³ per formula unit, relative energy 5.1 kcal/mol
   Li: 4 O at 1.89–2.15 Å, 2 F at 2.04 Å
   Fe: 4 to 5 O at 1.77–1.99 Å, 0 to 2 F at 2.02–2.24 Å
   O: 2 to 3 Fe at 1.77–1.99 Å, 0 to 1 Li at 1.89–2.15 Å
   F: 3 Fe at 2.02–2.24 Å, 0 to 1 Li at 2.04 Å
4) Pm, 268.4 Å³ per formula unit, relative energy 24.8 kcal/mol
   Li: 3 O at 1.78–1.95 Å, 1 F at 1.81 Å
   Fe: 4 to 5 O at 1.78–2.00 Å, 0 to 2 F at 1.97–2.27 Å
   O: 2 to 3 Fe at 1.78–2.00 Å, 0 to 1 Li at 1.78–1.95 Å
   F: 2 to 3 Fe at 1.97–2.27 Å, 0 to 1 Li at 1.81 Å